# Relaxed crystal structures (computed, machine-learned potential, ±1.5 kcal/mol per atom)

CuPbHoSe3
Space group Pnma (No. 62), 24 atoms in the conventional cell
Cell: a = 10.469 Å, b = 4.032 Å, c = 13.320 Å
Ho ×4 at 0.4826 0.2500 0.2423
Cu ×4 at 0.2379 0.7500 0.2205
Pb ×4 at 0.2243 0.2500 0.0046
Se ×4 at 0.9544 0.2500 0.8861
Se ×4 at 0.9175 0.7500 0.3958
Se ×4 at 0.7364 0.2500 0.1694
Volume 140.6 Å³ per formula unit, formation energy -162 kcal/mol

Cs2SnSe3
Space group C2/m (No. 12), 24 atoms in the conventional cell
Cell: a = 14.562 Å, b = 7.406 Å, c = 10.461 Å, β = 124.62 °
Cs ×4 at 0.1931 0.5000 0.8186
Cs ×4 at 0.4145 0.5000 0.6331
Sn ×4 at 0.6211 0.0000 0.1891
Se ×4 at 0.6117 0.0000 0.4167
Se ×4 at 0.8043 0.0000 0.2280
Se ×4 at 0.5000 0.7417 0.0000
Volume 232.1 Å³ per formula unit, formation energy -154 kcal/mol

Na2TlHgF6
Space group R3 (No. 146), 30 atoms in the conventional cell
Cell: a = 5.849 Å, c = 14.863 Å
Na ×3 at 0.6667 0.3333 0.0422
Na ×3 at 0.0000 0.0000 0.2072
Tl ×3 at 0.6667 0.3333 0.3204
Hg ×3 at 0.3333 0.6667 0.1573
F ×9 at 0.9999 0.7095 0.1001
F ×9 at 0.6296 0.6807 0.2686
Volume 146.8 Å³ per formula unit, formation energy -486 kcal/mol

Rb2MgH12S2O14
Space group P2_1/c (No. 14), 62 atoms in the conventional cell
Cell: a = 6.181 Å, b = 12.304 Å, c = 9.141 Å, β = 105.55 °
Rb ×4 at 0.1578 0.1523 0.8718
Mg ×2 at 0.5000 0.5000 0.0000
H ×4 at 0.1817 0.4072 0.7848
H ×4 at 0.4136 0.3727 0.7571
H ×4 at 0.5747 0.4029 0.2720
H ×4 at 0.5112 0.3131 0.1481
H ×4 at 0.1569 0.5592 0.0980
H ×4 at 0.1700 0.6423 0.9731
S ×4 at 0.7739 0.3625 0.5970
O ×4 at 0.9192 0.2683 0.5908
O ×4 at 0.7309 0.4251 0.4554
O ×4 at 0.8927 0.4330 0.7244
O ×4 at 0.5597 0.3243 0.6227
O ×4 at 0.3381 0.3892 0.8355
O ×4 at 0.4808 0.3887 0.1691
O ×4 at 0.2029 0.5668 0.0044
Volume 334.9 Å³ per formula unit, formation energy -1137 kcal/mol

LiBi6B3O14
Space group P2_1/c (No. 14), 96 atoms in the conventional cell
Cell: a = 8.505 Å, b = 16.320 Å, c = 12.635 Å, β = 132.01 °
Li ×4 at 0.6402 0.6029 0.4491
Bi ×4 at 0.8610 0.0054 0.7785
Bi ×4 at 0.5028 0.8346 0.4759
Bi ×4 at 0.8573 0.3418 0.7910
Bi ×4 at 0.9234 0.6781 0.8086
Bi ×4 at 0.2843 0.4955 0.0823
Bi ×4 at 0.6693 0.3636 0.4291
B ×4 at 0.6899 0.5181 0.6540
B ×4 at 0.0164 0.1856 0.9303
B ×4 at 0.4846 0.1972 0.2756
O ×4 at 0.9216 0.5885 0.9323
O ×4 at 0.6700 0.6012 0.6214
O ×4 at 0.0636 0.1047 0.9632
O ×4 at 0.1238 0.7747 0.0647
O ×4 at 0.4336 0.5168 0.3264
O ×4 at 0.4330 0.2733 0.2968
O ×4 at 0.7705 0.2896 0.6065
O ×4 at 0.8180 0.1014 0.6466
O ×4 at 0.4873 0.1318 0.3444
O ×4 at 0.4404 0.9155 0.3052
O ×4 at 0.7531 0.9271 0.5914
O ×4 at 0.4756 0.6917 0.3125
O ×4 at 0.8327 0.4708 0.6633
O ×4 at 0.0936 0.2351 0.8850
Volume 325.8 Å³ per formula unit, formation energy -958 kcal/mol

Mg2Mn9O13
Space group P1 (No. 1), 24 atoms in the conventional cell
Cell: a = 3.200 Å, b = 4.968 Å, c = 17.527 Å, α = 97.80 °, β = 94.43 °, γ = 93.88 °
Mg ×1 at 0.5944 0.7337 0.2288
Mg ×1 at 0.4541 0.2494 0.7778
Mn ×1 at 0.9510 0.5196 0.4941
Mn ×1 at 0.3721 0.7271 0.0419
Mn ×1 at 0.6920 0.2528 0.9634
Mn ×1 at 0.5539 0.9154 0.4158
Mn ×1 at 0.3990 0.1294 0.5871
Mn ×1 at 0.0173 0.2083 0.1336
Mn ×1 at 0.0480 0.7730 0.8716
Mn ×1 at 0.1107 0.3038 0.3241
Mn ×1 at 0.8925 0.7006 0.6844
O ×1 at 0.0400 0.9930 0.0022
O ×1 at 0.0752 0.5021 0.2287
O ×1 at 0.9727 0.4814 0.7751
O ×1 at 0.7777 0.4781 0.0627
O ×1 at 0.2917 0.5042 0.9418
O ×1 at 0.4915 0.9436 0.1406
O ×1 at 0.5746 0.0373 0.8645
O ×1 at 0.5784 0.0320 0.3168
O ×1 at 0.4186 0.9598 0.6878
O ×1 at 0.9391 0.6457 0.3948
O ×1 at 0.9326 0.3987 0.5922
O ×1 at 0.2567 0.2199 0.4544
O ×1 at 0.5660 0.7911 0.5160
Volume 274.3 Å³ per formula unit, formation energy -1214 kcal/mol

PrMoO5
Space group P2_1/c (No. 14), 28 atoms in the conventional cell
Cell: a = 5.370 Å, b = 12.779 Å, c = 7.020 Å, β = 116.78 °
Pr ×4 at 0.8437 0.0666 0.2176
Mo ×4 at 0.5910 0.3677 0.1511
O ×4 at 0.0408 0.4455 0.4822
O ×4 at 0.5184 0.9247 0.1635
O ×4 at 0.7863 0.4456 0.0449
O ×4 at 0.7506 0.2481 0.2534
O ×4 at 0.7124 0.6631 0.0736
Volume 107.5 Å³ per formula unit, formation energy -411 kcal/mol

ThIn3
Space group Pm-3m (No. 221), 4 atoms in the conventional cell
Cell: a = 4.677 Å
Th ×1 at 0.0000 0.0000 0.0000
In ×3 at 0.5000 0.0000 0.5000
Volume 102.3 Å³ per formula unit, formation energy -45 kcal/mol

---

# Relaxed crystal structures (±0.05 eV/atom)

Na2LiAlH6
Space group Fm-3m (No. 225), 40 atoms in the conventional cell
Cell: a = 7.262 Å
Na ×8 at 0.2500 0.2500 0.7500; neighbours 12 H at 2.57 Å
Li ×4 at 0.0000 0.5000 0.0000; neighbours 6 H at 1.90 Å
Al ×4 at 0.5000 0.0000 0.5000; neighbours 6 H at 1.73 Å
H ×24 at 0.0000 0.5000 0.2615; neighbours 1 Al at 1.73 Å, 1 Li at 1.90 Å, 4 Na at 2.57 Å
Volume 95.7 Å³ per formula unit, formation energy −0.290 eV/atom
Same arrangement of atoms: Ba2EuCrO6, RbK2YCl6, RbK2TmCl6, Ba2SmSbO6

Cu3OF5
Space group Pc (No. 7), 18 atoms in the conventional cell
Cell: a = 4.639 Å, b = 4.553 Å, c = 10.376 Å, β = 108.42 °
Cu ×2 at 0.0048 0.7378 0.0022; neighbours 5 F at 1.91–2.29 Å, 1 O at 2.39 Å
Cu ×2 at 0.3332 0.2419 0.8317; neighbours 1 O at 1.88 Å, 5 F at 1.90–2.34 Å
Cu ×2 at 0.6598 0.7609 0.6647; neighbours 1 O at 1.89 Å, 4 F at 1.92–2.30 Å
O ×2 at 0.6111 0.9524 0.8187; neighbours 3 Cu at 1.88–2.39 Å
F ×2 at 0.2762 0.0404 0.9870; neighbours 3 Cu at 1.91–2.30 Å
F ×2 at 0.0620 0.5419 0.8485; neighbours 2 Cu at 1.90–1.92 Å
F ×2 at 0.3860 0.4564 0.6793; neighbours 3 Cu at 1.92–2.29 Å
F ×2 at 0.9449 0.0600 0.6545; neighbours 3 Cu at 1.92–2.28 Å
F ×2 at 0.7219 0.5580 0.5134; neighbours 3 Cu at 1.91–2.34 Å
Volume 104.0 Å³ per formula unit, formation energy −1.496 eV/atom

CaCo5SbO8
Space group Immm (No. 71), 30 atoms in the conventional cell
Cell: a = 6.013 Å, b = 6.331 Å, c = 8.775 Å
Ca ×2 at 0.0000 0.0000 0.5000; neighbours 6 O at 2.28 Å
Co ×8 at 0.2500 0.2500 0.2500; neighbours 6 O at 2.18–2.20 Å
Co ×2 at 0.0000 0.0000 0.0000; neighbours 6 O at 2.10 Å
Sb ×2 at 0.5000 0.0000 0.0000; neighbours 6 O at 1.98 Å
O ×8 at 0.2360 0.7177 0.5000; neighbours 1 Sb at 1.98 Å, 3 Co at 2.10–2.20 Å, 1 Ca at 2.28 Å
O ×4 at 0.5000 0.0000 0.2270; neighbours 1 Sb at 1.99 Å, 4 Co at 2.19 Å
O ×4 at 0.0000 0.0000 0.2394; neighbours 5 Co at 2.10–2.18 Å, 1 Ca at 2.29 Å
Volume 167.0 Å³ per formula unit, formation energy −1.482 eV/atom

Nd2RuRh3Si4
Space group P-4m2 (No. 115), 10 atoms in the conventional cell
Cell: a = 4.094 Å, c = 9.960 Å
Nd ×2 at 0.5000 0.0000 0.7528; neighbours 10 Si at 3.16–3.76 Å, 6 Rh at 3.20–3.24 Å, 2 Ru at 3.20 Å, 4 Nd at 4.09 Å
Si ×2 at 0.0000 0.5000 0.8796; neighbours 2 Ru at 2.37 Å, 2 Rh at 2.37 Å, 1 Si at 2.54 Å, 5 Nd at 3.16–3.66 Å
Si ×2 at 0.5000 0.0000 0.3753; neighbours 4 Rh at 2.39 Å, 1 Si at 2.54 Å, 5 Nd at 3.16–3.76 Å
Ru ×1 at 0.5000 0.5000 0.0000; neighbours 4 Si at 2.37 Å, 4 Rh at 2.89 Å, 4 Nd at 3.20 Å
Rh ×1 at 0.0000 0.0000 0.5000; neighbours 4 Si at 2.39 Å, 4 Rh at 2.89 Å, 4 Nd at 3.24 Å
Rh ×1 at 0.0000 0.0000 0.0000; neighbours 4 Si at 2.37 Å, 4 Ru at 2.89 Å, 4 Nd at 3.20 Å
Rh ×1 at 0.5000 0.5000 0.5000; neighbours 4 Si at 2.39 Å, 4 Rh at 2.89 Å, 4 Nd at 3.24 Å
Volume 166.9 Å³ per formula unit, formation energy −1.070 eV/atom
Same arrangement of atoms: Ce2RuCo3Ge4, Nd2MnFe3Si4